K3TBr6 (Fm-3m), T = As, Sb and Bi (computed, from a machine-learned potential, ±0.03 eV/atom)

| compound | a (Å) | formation energy from the elements (eV/atom) |
| --- | --- | --- |
| K3AsBr6 | 11.231 | -1.273 |
| K3SbBr6 | 11.557 | -1.349 |
| K3BiBr6 | 11.670 | -1.373 |